Sr3CuLaRuO8 polymorphs (computed, ±9 kJ/mol)

A) Amm2, 190.1 Å³ per formula unit, relative energy 0.6 kJ/mol; a = 5.556 Å, b = 5.559 Å, c = 12.310 Å
   Sr: 9 O at 2.39–2.80 Å
   La: 9 O at 2.32–2.79 Å
   Cu: 6 O at 2.02–2.07 Å
   Ru: 6 O at 1.91–2.03 Å
   O: 0 to 1 Ru at 1.91–2.03 Å, 0 to 1 Cu at 2.02–2.07 Å, 0 to 2 La at 2.32–2.79 Å, 3 to 5 Sr at 2.39–2.80 Å
B) P1, 190.7 Å³ per formula unit, relative energy 0.0 kJ/mol; a = 5.567 Å, b = 5.573 Å, c = 6.743 Å, α = 89.6 °, β = 65.8 °, γ = 88.8 °
   Sr: 9 O at 2.40–2.93 Å
   La: 9 O at 2.32–3.02 Å
   Cu: 6 O at 1.99–2.09 Å
   Ru: 6 O at 1.90–2.03 Å
   O: 0 to 1 Ru at 1.90–2.03 Å, 0 to 1 Cu at 1.99–2.09 Å, 3 to 5 Sr at 2.40–2.93 Å, 0 to 2 La at 2.32–3.02 Å

---

Sr3Fe2N4 polymorphs (±6 kJ/mol)

A) C2/c, 137.6 Å³ per formula unit, energy above the lowest 31.1 kJ/mol; a = 11.093 Å, b = 8.635 Å, c = 5.758 Å, β = 93.7 °
   Sr (0.622, 0.365, 0.061): 7 N at 2.60–3.40 Å
   Sr (0.500, 0.099, 0.750): 6 N at 2.57–2.71 Å
   Fe (0.292, 0.876, 0.577): 4 N at 1.96–2.03 Å, 1 Fe at 2.51 Å
   N (0.621, 0.317, 0.521): 2 Fe at 1.98–2.03 Å, 5 Sr at 2.68–3.14 Å
   N (0.329, 0.935, 0.902): 2 Fe at 1.96–1.98 Å, 5 Sr at 2.57–3.40 Å
B) Pnna, 140.0 Å³ per formula unit, energy above the lowest 0.0 kJ/mol; a = 5.951 Å, b = 9.860 Å, c = 9.544 Å
   Sr (0.114, 0.155, 0.919): 6 N at 2.47–3.22 Å
   Sr (0.250, 0.500, 0.901): 6 N at 2.63–2.84 Å
   Fe (0.250, 0.500, 0.230): 4 N at 1.92–1.98 Å, 2 Fe at 2.53 Å
   Fe (0.161, 0.250, 0.250): 4 N at 1.98–2.01 Å, 2 Fe at 2.53 Å
   N (0.365, 0.352, 0.120): 2 Fe at 1.92–2.01 Å, 5 Sr at 2.47–3.22 Å
   N (0.005, 0.408, 0.332): 2 Fe at 1.98 Å, 4 Sr at 2.54–2.84 Å

---

Sr3Fe2O5 polymorphs (±7 meV/atom)

1) Cmmm, 139.6 Å³ per formula unit, energy above the lowest 74 meV/atom; a = 4.023 Å, b = 20.743 Å, c = 3.345 Å
   Sr (0.500, 0.000, 0.500): 8 O at 2.60–2.62 Å
   Sr (0.000, 0.312, 0.500): 8 O at 2.54–3.00 Å
   Fe (0.500, 0.403, 0.000): 4 O at 1.98–2.01 Å
   O (0.000, 0.000, 0.000): 2 Fe at 2.00 Å, 4 Sr at 2.62 Å
   O (0.500, 0.096, 0.000): 2 Fe at 2.01 Å, 4 Sr at 2.54–2.60 Å
   O (0.500, 0.308, 0.000): 1 Fe at 1.98 Å, 6 Sr at 2.62–3.00 Å

2) Immm, 143.1 Å³ per formula unit, energy above the lowest 0 meV/atom; a = 3.483 Å, b = 3.948 Å, c = 20.816 Å
   Sr (0.000, 0.000, 0.312): 7 O at 2.50–2.63 Å
   Sr (0.500, 0.500, 0.000): 8 O at 2.63 Å
   Fe (0.000, 0.000, 0.096): 4 O at 1.97–2.01 Å
   O (0.000, 0.000, 0.192): 1 Fe at 2.00 Å, 5 Sr at 2.50–2.63 Å
   O (0.000, 0.500, 0.095): 2 Fe at 1.97 Å, 4 Sr at 2.59–2.64 Å
   O (0.000, 0.000, 0.000): 2 Fe at 2.01 Å, 4 Sr at 2.63 Å

---

Sr3Hg polymorphs

A) Pm-3m, 158.1 Å³ per formula unit, relative energy 207 meV/atom; a = 5.407 Å
   Sr (0.000, 0.000, 0.500): 4 Hg at 3.82 Å, 8 Sr at 3.82 Å
   Hg (0.500, 0.500, 0.500): 12 Sr at 3.82 Å

B) Pnma, 171.5 Å³ per formula unit, relative energy 0 meV/atom; a = 8.490 Å, b = 10.968 Å, c = 7.366 Å
   Sr (0.676, 0.564, 0.339): 3 Hg at 3.34–3.83 Å, 11 Sr at 4.07–4.50 Å
   Sr (0.534, 0.750, 0.858): 2 Hg at 3.27–3.32 Å, 12 Sr at 4.14–4.53 Å
   Hg (0.879, 0.750, 0.055): 8 Sr at 3.27–3.83 Å